## Crystal structures (computed, ±0.05 eV per atom)

PmAg2Tl
Space group Fm-3m (No. 225), 16 atoms in the conventional cell
Cell: a = 7.022 Å
Pm ×4 at 0.0000 0.0000 0.0000; neighbours 8 Ag at 3.04 Å, 6 Tl at 3.51 Å, 12 Pm at 4.97 Å
Tl ×4 at 0.5000 0.5000 0.5000; neighbours 8 Ag at 3.04 Å, 6 Pm at 3.51 Å
Ag ×8 at 0.7500 0.2500 0.7500; neighbours 4 Tl at 3.04 Å, 4 Pm at 3.04 Å, 6 Ag at 3.51 Å
Volume 86.6 Å³ per formula unit, formation energy -1.23 eV per formula unit

Pm2AgTl
Space group Fm-3m (No. 225), 16 atoms in the conventional cell
Cell: a = 7.520 Å
Pm ×8 at 0.2500 0.7500 0.2500; neighbours 4 Ag at 3.26 Å, 4 Tl at 3.26 Å, 6 Pm at 3.76 Å
Tl ×4 at 0.5000 0.0000 0.0000; neighbours 8 Pm at 3.26 Å
Ag ×4 at 0.0000 0.0000 0.0000; neighbours 8 Pm at 3.26 Å
Volume 106.3 Å³ per formula unit, formation energy -1.64 eV per formula unit